# Relaxed crystal structures (computed, ±5 kJ/mol per atom)

TbRh2B2C
Space group I4/mmm (No. 139), 12 atoms in the conventional cell
Cell: a = 3.771 Å, c = 10.245 Å
Tb ×2 at 0.5000 0.5000 0.5000; neighbours 4 C at 2.67 Å, 8 B at 3.05 Å, 8 Rh at 3.18 Å, 4 Tb at 3.77 Å
B ×4 at 0.0000 0.0000 0.3545; neighbours 1 C at 1.49 Å, 4 Rh at 2.17 Å, 4 Tb at 3.05 Å
Rh ×4 at 0.5000 0.0000 0.2500; neighbours 4 B at 2.17 Å, 4 Rh at 2.67 Å, 4 Tb at 3.18 Å
C ×2 at 0.5000 0.5000 0.0000; neighbours 2 B at 1.49 Å, 4 Tb at 2.67 Å
Volume 72.8 Å³ per formula unit, formation energy -352 kJ/mol
Same arrangement of atoms: LaPt2B2C, LaIr2B2C, ThPt2B2C, NdRh2B2C

KIO2F2
Space group Pc (No. 7), 24 atoms in the conventional cell
Cell: a = 5.564 Å, b = 8.520 Å, c = 8.660 Å, β = 92.23 °
K ×2 at 0.5199 0.5142 0.7423; neighbours 4 F at 2.56–3.05 Å, 4 O at 2.78–3.09 Å
K ×2 at 0.4549 0.0331 0.7479; neighbours 5 F at 2.59–3.32 Å, 4 O at 2.71–3.15 Å
I ×2 at 0.9872 0.7399 0.9702; neighbours 2 O at 1.77 Å, 2 F at 1.99 Å
I ×2 at 0.9855 0.7753 0.4865; neighbours 2 O at 1.78 Å, 2 F at 1.99 Å
O ×2 at 0.8803 0.7597 0.2909; neighbours 1 I at 1.78 Å, 2 K at 2.96–3.09 Å
O ×2 at 0.8736 0.5469 0.9962; neighbours 1 I at 1.78 Å, 2 K at 2.91–3.00 Å
O ×2 at 0.1532 0.2741 0.3006; neighbours 1 I at 1.77 Å, 2 K at 2.78–3.15 Å
O ×2 at 0.1634 0.0504 0.9908; neighbours 1 I at 1.78 Å, 2 K at 2.71–2.80 Å
F ×2 at 0.2877 0.6575 0.4502; neighbours 1 I at 1.99 Å, 3 K at 2.69–3.32 Å
F ×2 at 0.2933 0.7017 0.0919; neighbours 1 I at 1.99 Å, 2 K at 2.56–2.76 Å
F ×2 at 0.6963 0.2135 0.3341; neighbours 1 I at 2.00 Å, 2 K at 2.59–2.63 Å
F ×2 at 0.7023 0.0872 0.0250; neighbours 1 I at 2.00 Å, 2 K at 2.62–2.76 Å
Volume 102.5 Å³ per formula unit, formation energy -884 kJ/mol

Mn3H2O6
Space group C2/m (No. 12), 22 atoms in the conventional cell
Cell: a = 14.734 Å, b = 2.867 Å, c = 4.580 Å, β = 90.54 °
Mn ×2 at 0.5000 0.5000 0.0000; neighbours 6 O at 1.88–1.94 Å
Mn ×4 at 0.3551 0.0000 0.5279; neighbours 6 O at 1.90–2.36 Å
H ×4 at 0.1820 0.0000 0.9017; neighbours 1 O at 0.99 Å
O ×4 at 0.0438 0.5000 0.7753; neighbours 3 Mn at 1.88–2.05 Å
O ×4 at 0.1135 0.0000 0.2199; neighbours 3 Mn at 1.90–1.94 Å
O ×4 at 0.2047 0.0000 0.6999; neighbours 1 H at 0.99 Å, 3 Mn at 1.98–2.36 Å
Volume 96.7 Å³ per formula unit, formation energy -1844 kJ/mol

Ba2CoRuO6
Space group P3m1 (No. 156), 30 atoms in the conventional cell
Cell: a = 5.688 Å, c = 13.957 Å
Ba ×1 at 0.6667 0.3333 0.2513
Ba ×1 at 0.6667 0.3333 0.7469
Ba ×1 at 0.3333 0.6667 0.5829
Ba ×1 at 0.0000 0.0000 0.4054
Ba ×1 at 0.0000 0.0000 0.0923
Ba ×1 at 0.3333 0.6667 0.9111
Co ×1 at 0.6667 0.3333 0.4824
Co ×1 at 0.6667 0.3333 0.0023
Co ×1 at 0.3333 0.6667 0.3443
Ru ×1 at 0.0000 0.0000 0.6511
Ru ×1 at 0.0000 0.0000 0.8465
Ru ×1 at 0.3333 0.6667 0.1590
O ×3 at 0.0058 0.5029 0.0845
O ×3 at 0.3276 0.1638 0.9185
O ×3 at 0.3293 0.1646 0.5820
O ×3 at 0.0075 0.5037 0.4188
O ×3 at 0.6313 0.8156 0.2541
O ×3 at 0.6967 0.8483 0.7500
Volume 130.3 Å³ per formula unit, formation energy -1948 kJ/mol

LaCeN2
Space group R-3m (No. 166), 12 atoms in the conventional cell
Cell: a = 3.607 Å, c = 17.807 Å
La ×3 at 0.3333 0.6667 0.1667
Ce ×3 at 0.6667 0.3333 0.3333
N ×6 at 0.0000 0.0000 0.2589
Volume 66.9 Å³ per formula unit, formation energy -584 kJ/mol

VBO4
Space group P2_1/c (No. 14), 24 atoms in the conventional cell
Cell: a = 5.369 Å, b = 5.009 Å, c = 11.010 Å, β = 101.68 °
V ×4 at 0.2091 0.3547 0.1065
B ×4 at 0.2607 0.0966 0.3429
O ×4 at 0.8627 0.7311 0.7429
O ×4 at 0.1425 0.5099 0.9325
O ×4 at 0.2804 0.0727 0.0595
O ×4 at 0.5130 0.0406 0.3465
Volume 72.5 Å³ per formula unit, formation energy -1380 kJ/mol

ZrSe
Space group P4/nmm (No. 129), 4 atoms in the conventional cell, origin choice 2
Cell: a = 3.642 Å, c = 5.981 Å
Zr ×2 at 0.2500 0.2500 0.6659
Se ×2 at 0.2500 0.2500 0.1876
Volume 39.7 Å³ per formula unit, formation energy -274 kJ/mol